Crystal structures (computed, from a machine-learned potential, ±0.7 kcal/mol per atom)

MgCoV2O6
Space group Cm (No. 8), 20 atoms in the conventional cell
Cell: a = 10.190 Å, b = 3.788 Å, c = 6.653 Å, β = 96.58 °
Mg ×2; neighbours 6 O at 1.96–2.32 Å
V ×2; neighbours 5 O at 1.68–1.98 Å
V ×2; neighbours 5 O at 1.67–1.98 Å
Co ×2; neighbours 6 O at 1.99–2.34 Å
O ×2; neighbours 3 V at 1.92–1.98 Å, 1 Co at 2.34 Å
O ×2; neighbours 1 V at 1.67 Å, 1 Co at 2.03 Å, 1 Mg at 2.32 Å
O ×2; neighbours 1 V at 1.68 Å, 1 Mg at 2.01 Å, 1 Co at 2.17 Å
O ×2; neighbours 3 V at 1.94–1.98 Å, 1 Mg at 2.20 Å
O ×2; neighbours 1 V at 1.85 Å, 2 Co at 1.99 Å, 1 Mg at 2.17 Å
O ×2; neighbours 1 V at 1.84 Å, 2 Mg at 1.96 Å, 1 Co at 2.22 Å
Volume 127.6 Å³ per formula unit, formation energy -542 kcal/mol

Mg6CoVO8
Space group P4/mmm (No. 123), 16 atoms in the conventional cell
Cell: a = 4.204 Å, c = 8.437 Å
Mg ×1; neighbours 6 O at 2.07–2.10 Å
Mg ×1; neighbours 6 O at 2.09–2.10 Å
Mg ×4; neighbours 6 O at 2.10–2.12 Å
V ×1; neighbours 6 O at 2.10–2.13 Å
Co ×1; neighbours 6 O at 2.10–2.14 Å
O ×2; neighbours 5 Mg at 2.07–2.10 Å, 1 Co at 2.14 Å
O ×2; neighbours 5 Mg at 2.09–2.10 Å, 1 V at 2.13 Å
O ×2; neighbours 2 Co at 2.10 Å, 2 V at 2.10 Å, 2 Mg at 2.12 Å
O ×2; neighbours 6 Mg at 2.10 Å
Volume 149.1 Å³ per formula unit, formation energy -1017 kcal/mol
Same arrangement of atoms: Mg6YHfO8, CaMg6CrO8, Mg6ZnMnO8, SrMg6HfO8

MgCoV3O8
Space group P1 (No. 1), 13 atoms in the conventional cell
Cell: a = 3.872 Å, b = 6.409 Å, c = 6.493 Å, α = 106.17 °, β = 90.15 °, γ = 107.56 °
Mg ×1; neighbours 5 O at 1.96–2.10 Å
V ×1; neighbours 6 O at 1.66–2.25 Å
V ×1; neighbours 6 O at 1.73–2.08 Å
V ×1; neighbours 6 O at 1.98–2.14 Å
Co ×1; neighbours 6 O at 1.98–2.25 Å
O ×1; neighbours 1 Mg at 1.96 Å, 3 V at 1.98–2.04 Å
O ×1; neighbours 2 Co at 1.99 Å, 1 Mg at 2.04 Å, 2 V at 2.05–2.14 Å
O ×1; neighbours 2 V at 1.75–1.99 Å, 1 Mg at 2.10 Å
O ×1; neighbours 3 V at 1.73–2.18 Å
O ×1; neighbours 2 V at 1.73–2.08 Å, 1 Co at 1.98 Å
O ×1; neighbours 1 V at 1.89 Å, 2 Mg at 1.97 Å, 1 Co at 2.07 Å
O ×1; neighbours 3 V at 1.98–2.08 Å, 1 Co at 2.06 Å
O ×1; neighbours 2 V at 1.66–2.25 Å, 1 Co at 2.25 Å
Volume 146.9 Å³ per formula unit, formation energy -689 kcal/mol

MgCoV2O6
Space group P1 (No. 1), 10 atoms in the conventional cell
Cell: a = 3.959 Å, b = 5.558 Å, c = 6.491 Å, α = 89.99 °, β = 89.77 °, γ = 70.43 °
Mg ×1; neighbours 5 O at 1.96–2.04 Å
V ×1; neighbours 5 O at 1.65–2.03 Å
V ×1; neighbours 5 O at 1.64–2.03 Å
Co ×1; neighbours 5 O at 1.94–2.07 Å
O ×1; neighbours 3 V at 1.93–2.03 Å, 1 Mg at 2.04 Å
O ×1; neighbours 1 V at 1.86 Å, 2 Mg at 2.01–2.02 Å, 1 Co at 2.05 Å
O ×1; neighbours 1 V at 1.65 Å, 1 Co at 1.94 Å
O ×1; neighbours 3 V at 1.93–2.03 Å, 1 Co at 2.07 Å
O ×1; neighbours 1 V at 1.64 Å, 1 Mg at 1.96 Å
O ×1; neighbours 1 V at 1.86 Å, 2 Co at 1.99–2.07 Å, 1 Mg at 2.03 Å
Volume 134.6 Å³ per formula unit, formation energy -534 kcal/mol